# Crystal structures (computed, ±0.7 kcal/mol per atom)

LiFeSiO4
Space group P2_12_12_1 (No. 19), 28 atoms in the conventional cell
Cell: a = 4.698 Å, b = 6.088 Å, c = 10.006 Å
Li ×4 at 0.4743 0.5088 0.5338; neighbours 6 O at 2.03–2.42 Å
Fe ×4 at 0.9996 0.2566 0.7487; neighbours 6 O at 1.99–2.07 Å
Si ×4 at 0.4171 0.0066 0.6577; neighbours 4 O at 1.62–1.69 Å
O ×4 at 0.2752 0.2291 0.5987; neighbours 1 Si at 1.62 Å, 1 Fe at 1.99 Å, 2 Li at 2.05–2.42 Å
O ×4 at 0.2725 0.7857 0.5979; neighbours 1 Si at 1.62 Å, 1 Fe at 2.01 Å, 2 Li at 2.04–2.29 Å
O ×4 at 0.7610 0.0056 0.6665; neighbours 1 Si at 1.62 Å, 2 Fe at 2.07 Å, 1 Li at 2.24 Å
O ×4 at 0.7473 0.5064 0.6916; neighbours 1 Si at 1.69 Å, 2 Fe at 2.01 Å, 1 Li at 2.03 Å
Volume 71.5 Å³ per formula unit, formation energy -391 kcal/mol

Li17Fe6Si12O42
Space group P1 (No. 1), 77 atoms in the conventional cell
Cell: a = 8.451 Å, b = 8.459 Å, c = 12.878 Å, α = 88.37 °, β = 89.23 °, γ = 60.04 °
Li: neighbours 3 to 5 O at 1.84–2.31 Å
Fe: neighbours 6 O at 1.80–2.31 Å
Si: neighbours 4 O at 1.59–1.67 Å
O: neighbours 1 to 2 Si at 1.59–1.67 Å, 0 to 2 Li at 1.84–2.31 Å, 0 to 1 Fe at 1.80–2.31 Å
Volume 797.3 Å³ per formula unit, formation energy -4620 kcal/mol

Li2FeSi3O8
Space group P1 (No. 1), 28 atoms in the conventional cell
Cell: a = 6.432 Å, b = 6.909 Å, c = 8.640 Å, α = 95.22 °, β = 104.55 °, γ = 103.86 °
Li ×1 at 0.0079 0.4713 0.6400; neighbours 4 O at 1.90–2.26 Å
Li ×1 at 0.4089 0.1254 0.0419; neighbours 3 O at 1.84–2.11 Å
Li ×1 at 0.0078 0.8032 0.9355; neighbours 3 O at 1.81–2.06 Å
Li ×1 at 0.7882 0.7176 0.3997; neighbours 4 O at 1.93–2.18 Å
Fe ×1 at 0.4128 0.9276 0.3412; neighbours 5 O at 1.89–2.34 Å
Fe ×1 at 0.3930 0.6338 0.0524; neighbours 5 O at 2.02–2.32 Å
Si ×1 at 0.0274 0.3403 0.9493; neighbours 4 O at 1.59–1.64 Å
Si ×1 at 0.2781 0.8588 0.7488; neighbours 3 O at 1.65–1.85 Å
Si ×1 at 0.5250 0.5419 0.6769; neighbours 3 O at 1.68–1.96 Å, 2 Si at 2.31–2.36 Å
Si ×1 at 0.2910 0.5034 0.4180; neighbours 3 O at 1.62–1.73 Å, 1 Si at 2.31 Å
Si ×1 at 0.6126 0.2291 0.6777; neighbours 3 O at 1.59–1.66 Å, 1 Si at 2.36 Å
Si ×1 at 0.0059 0.0950 0.1954; neighbours 4 O at 1.59–1.69 Å
O ×1 at 0.7477 0.7453 0.7380; neighbours 1 O at 1.50 Å, 1 Si at 1.68 Å, 1 Li at 2.00 Å
O ×1 at 0.8862 0.2727 0.7569; neighbours 2 Si at 1.64–1.66 Å, 1 Li at 1.91 Å
O ×1 at 0.2830 0.3309 0.9842; neighbours 1 Si at 1.61 Å, 1 Li at 1.84 Å, 1 Fe at 2.02 Å
O ×1 at 0.8053 0.9169 0.2367; neighbours 1 O at 1.49 Å, 1 Si at 1.69 Å, 1 Li at 2.06 Å
O ×1 at 0.0844 0.6113 0.4469; neighbours 1 O at 1.48 Å, 1 Si at 1.73 Å, 2 Li at 2.11–2.16 Å
O ×1 at 0.5753 0.9244 0.1535; neighbours 1 O at 1.49 Å, 2 Fe at 2.05–2.14 Å, 1 Li at 2.11 Å
O ×1 at 0.2155 0.8191 0.5257; neighbours 1 O at 1.48 Å, 1 Si at 1.85 Å, 1 Fe at 2.34 Å
O ×1 at 0.7933 0.6222 0.6040; neighbours 1 O at 1.50 Å, 2 Li at 1.90–1.93 Å, 1 Si at 1.96 Å
O ×1 at 0.0468 0.5716 0.0042; neighbours 1 Si at 1.59 Å, 1 Li at 1.81 Å, 1 Fe at 2.09 Å
O ×1 at 0.4244 0.6304 0.3079; neighbours 1 Si at 1.62 Å, 2 Fe at 2.07–2.17 Å, 1 Li at 2.18 Å
O ×1 at 0.4942 0.0530 0.7649; neighbours 2 Si at 1.62–1.65 Å
O ×1 at 0.1804 0.9850 0.1546; neighbours 1 Si at 1.59 Å, 1 Fe at 2.04 Å, 2 Li at 2.06 Å
O ×1 at 0.3634 0.6388 0.7799; neighbours 2 Si at 1.74–1.76 Å, 1 Li at 2.26 Å, 1 Fe at 2.32 Å
O ×1 at 0.1230 0.2782 0.3474; neighbours 2 Si at 1.62 Å
O ×1 at 0.5692 0.1684 0.4875; neighbours 1 Si at 1.59 Å, 1 Fe at 1.89 Å
O ×1 at 0.8855 0.1844 0.0425; neighbours 2 Si at 1.61–1.64 Å
Volume 178.1 Å³ per formula unit, formation energy -633 kcal/mol

LiFeSiO4
Space group Pna2_1 (No. 33), 28 atoms in the conventional cell
Cell: a = 10.995 Å, b = 5.989 Å, c = 4.908 Å
Li ×4 at 0.3315 0.0088 0.2429; neighbours 4 O at 1.93–2.02 Å
Fe ×4 at 0.4188 0.2604 0.7434; neighbours 4 O at 1.87–1.89 Å
Si ×4 at 0.4143 0.7586 0.7487; neighbours 4 O at 1.63 Å
O ×4 at 0.4486 0.2467 0.1185; neighbours 1 Si at 1.64 Å, 1 Fe at 1.87 Å, 1 Li at 2.02 Å
O ×4 at 0.4287 0.7692 0.0787; neighbours 1 Si at 1.63 Å, 1 Fe at 1.87 Å, 1 Li at 1.96 Å
O ×4 at 0.3403 0.5327 0.6673; neighbours 1 Si at 1.63 Å, 1 Fe at 1.88 Å, 1 Li at 1.93 Å
O ×4 at 0.3466 0.9853 0.6428; neighbours 1 Si at 1.63 Å, 1 Fe at 1.89 Å, 1 Li at 1.97 Å
Volume 80.8 Å³ per formula unit, formation energy -391 kcal/mol

Li2FeSi6O15
Space group Cc (No. 9), 96 atoms in the conventional cell
Cell: a = 12.856 Å, b = 7.120 Å, c = 14.223 Å, β = 99.61 °
Li ×4 at 0.7978 0.5101 0.0678; neighbours 3 O at 1.83–2.22 Å
Li ×4 at 0.8082 0.8658 0.1642; neighbours 3 O at 1.88–2.06 Å
Fe ×4 at 0.9806 0.7482 0.1035; neighbours 5 O at 1.78–1.87 Å
Si ×4 at 0.9124 0.4644 0.2536; neighbours 4 O at 1.60–1.63 Å
Si ×4 at 0.9387 0.9820 0.4328; neighbours 4 O at 1.60–1.63 Å
Si ×4 at 0.7269 0.1190 0.4520; neighbours 4 O at 1.59–1.63 Å
Si ×4 at 0.6871 0.3335 0.2497; neighbours 4 O at 1.59–1.64 Å
Si ×4 at 0.5066 0.5907 0.2389; neighbours 4 O at 1.61 Å
Si ×4 at 0.9994 0.5640 0.4597; neighbours 4 O at 1.61 Å
O ×4 at 0.9505 0.5139 0.0501; neighbours 1 Si at 1.62 Å, 1 Fe at 1.85 Å, 1 Li at 2.02 Å
O ×4 at 0.9473 0.9884 0.1424; neighbours 1 Si at 1.63 Å, 1 Fe at 1.87 Å, 1 Li at 2.06 Å
O ×4 at 0.9422 0.0241 0.3215; neighbours 2 Si at 1.62 Å
O ×4 at 0.9142 0.6659 0.2030; neighbours 1 Si at 1.61 Å, 1 Fe at 1.86 Å, 1 Li at 1.98 Å
O ×4 at 0.9196 0.4943 0.3660; neighbours 2 Si at 1.60–1.62 Å
O ×4 at 0.7627 0.7571 0.0443; neighbours 1 Si at 1.59 Å, 2 Li at 1.83–1.88 Å
O ×4 at 0.7967 0.3787 0.2094; neighbours 2 Si at 1.63 Å, 1 Li at 2.22 Å
O ×4 at 0.8166 0.9600 0.4433; neighbours 2 Si at 1.61–1.63 Å
O ×4 at 0.7122 0.2376 0.3528; neighbours 2 Si at 1.60–1.63 Å
O ×4 at 0.6180 0.2099 0.1690; neighbours 1 Si at 1.59 Å, 1 Fe at 1.87 Å
O ×4 at 0.6297 0.5343 0.2616; neighbours 2 Si at 1.61–1.63 Å
O ×4 at 0.6187 0.0019 0.4553; neighbours 2 Si at 1.61–1.63 Å
O ×4 at 0.9998 0.3166 0.2307; neighbours 2 Si at 1.61 Å
O ×4 at 0.9996 0.7902 0.4642; neighbours 2 Si at 1.60 Å
O ×4 at 0.9996 0.1578 0.4913; neighbours 1 Si at 1.63 Å, 1 Fe at 1.78 Å
Volume 320.9 Å³ per formula unit, formation energy -1526 kcal/mol

Li2FeSiO4
Space group Pna2_1 (No. 33), 32 atoms in the conventional cell
Cell: a = 10.873 Å, b = 5.039 Å, c = 6.137 Å
Li ×4 at 0.5732 0.2933 0.8671; neighbours 4 O at 1.91–2.01 Å
Li ×4 at 0.6593 0.6903 0.1198; neighbours 4 O at 1.93–2.01 Å
Fe ×4 at 0.6677 0.6969 0.6209; neighbours 4 O at 1.95–2.07 Å
Si ×4 at 0.5886 0.1920 0.3682; neighbours 4 O at 1.63 Å
O ×4 at 0.5505 0.6901 0.8677; neighbours 1 Si at 1.63 Å, 2 Li at 1.95–2.01 Å, 1 Fe at 1.98 Å
O ×4 at 0.5859 0.8680 0.3663; neighbours 1 Si at 1.63 Å, 2 Li at 1.91–1.93 Å, 1 Fe at 1.99 Å
O ×4 at 0.6643 0.2886 0.5848; neighbours 1 Si at 1.64 Å, 2 Li at 1.99 Å, 1 Fe at 2.07 Å
O ×4 at 0.6591 0.2929 0.1469; neighbours 1 Si at 1.64 Å, 1 Fe at 1.95 Å, 2 Li at 1.95–2.01 Å
Volume 84.1 Å³ per formula unit, formation energy -463 kcal/mol